## Crystal structures (computed, ±0.7 kcal/mol per atom)

### Na5Ca3HfP3S3O24
Space group P1 (No. 1), 117 atoms in the conventional cell
Cell: a = 9.030 Å, b = 9.075 Å, c = 22.175 Å, α = 89.40 °, β = 89.12 °, γ = 60.87 °
Na: neighbours 4 to 8 O at 2.22–3.04 Å
Ca: neighbours 6 to 8 O at 2.18–2.92 Å
Hf: neighbours 6 O at 1.98–2.20 Å
P: neighbours 4 O at 1.49–1.61 Å
S: neighbours 4 O at 1.44–1.51 Å
O: neighbours 0 to 1 S at 1.44–1.51 Å, 0 to 2 Ca at 2.18–2.92 Å, 0 to 3 Na at 2.22–3.04 Å, 0 to 1 P at 1.49–1.61 Å, 0 to 1 Hf at 1.98–2.20 Å
Volume 529.1 Å³ per formula unit, formation energy -2348 kcal/mol

### Na3CaHf3P5SO24
Space group P1 (No. 1), 111 atoms in the conventional cell
Cell: a = 8.832 Å, b = 8.883 Å, c = 22.627 Å, α = 89.71 °, β = 89.97 °, γ = 60.24 °
Na: neighbours 5 to 8 O at 2.29–2.96 Å
Ca: neighbours 6 O at 2.20–2.35 Å
Hf: neighbours 6 O at 1.98–2.20 Å
P: neighbours 4 O at 1.48–1.59 Å
S: neighbours 4 O at 1.43–1.50 Å
O: neighbours 0 to 1 P at 1.48–1.59 Å, 0 to 1 Ca at 2.20–2.35 Å, 0 to 2 Na at 2.29–2.96 Å, 0 to 1 S at 1.43–1.50 Å, 0 to 1 Hf at 1.98–2.20 Å
Volume 513.7 Å³ per formula unit, formation energy -2467 kcal/mol

### Na4CaHfSiP2O12
Space group Cc (No. 9), 252 atoms in the conventional cell
Cell: a = 15.913 Å, b = 9.179 Å, c = 21.758 Å, β = 90.70 °
Na: neighbours 5 to 8 O at 2.19–3.03 Å
Ca: neighbours 6 O at 2.15–2.39 Å
Hf: neighbours 6 O at 1.99–2.22 Å
Si: neighbours 4 O at 1.58–1.68 Å
P: neighbours 4 O at 1.50–1.58 Å
O: neighbours 0 to 1 Si at 1.58–1.68 Å, 0 to 1 Ca at 2.15–2.39 Å, 1 to 4 Na at 2.19–3.03 Å, 0 to 1 P at 1.50–1.58 Å, 0 to 1 Hf at 1.99–2.22 Å
Volume 264.8 Å³ per formula unit, formation energy -1405 kcal/mol

### Na6CaHf3Si2P4O24
Space group P1 (No. 1), 40 atoms in the conventional cell
Cell: a = 8.988 Å, b = 9.014 Å, c = 9.031 Å, α = 60.30 °, β = 60.32 °, γ = 61.09 °
Na ×1 at 0.4759 0.9988 0.5353; neighbours 6 O at 2.38–2.98 Å
Na ×1 at 0.9969 0.4917 0.0120; neighbours 6 O at 2.34–2.57 Å
Na ×1 at 0.5701 0.8062 0.2496; neighbours 6 O at 2.33–2.84 Å
Na ×1 at 0.3836 0.2568 0.7501; neighbours 7 O at 2.33–2.73 Å
Na ×1 at 0.1275 0.2285 0.3783; neighbours 7 O at 2.27–2.91 Å
Na ×1 at 0.9057 0.7580 0.5834; neighbours 8 O at 2.38–2.96 Å
Ca ×1 at 0.1391 0.0592 0.1467; neighbours 6 O at 2.22–2.44 Å
Hf ×1 at 0.6430 0.5499 0.6574; neighbours 6 O at 1.94–2.15 Å
Hf ×1 at 0.8587 0.9412 0.8440; neighbours 6 O at 2.01–2.15 Å
Hf ×1 at 0.3585 0.4450 0.3422; neighbours 6 O at 2.00–2.17 Å
Si ×1 at 0.2508 0.7521 0.5500; neighbours 4 O at 1.59–1.66 Å
Si ×1 at 0.7428 0.2394 0.4639; neighbours 4 O at 1.58–1.65 Å
P ×1 at 0.9610 0.7222 0.2507; neighbours 4 O at 1.50–1.56 Å
P ×1 at 0.0407 0.2729 0.7341; neighbours 4 O at 1.50–1.55 Å
P ×1 at 0.5451 0.7692 0.9398; neighbours 4 O at 1.50–1.55 Å
P ×1 at 0.4691 0.2450 0.0516; neighbours 4 O at 1.52–1.54 Å
O ×1 at 0.4173 0.7199 0.6000; neighbours 1 Si at 1.63 Å, 1 Hf at 2.00 Å, 2 Na at 2.54–2.61 Å
O ×1 at 0.7126 0.7563 0.9613; neighbours 1 P at 1.55 Å, 1 Hf at 2.15 Å, 3 Na at 2.43–2.96 Å
O ×1 at 0.5672 0.2619 0.4333; neighbours 1 Si at 1.64 Å, 1 Hf at 2.03 Å, 2 Na at 2.47 Å
O ×1 at 0.2991 0.2691 0.0334; neighbours 1 P at 1.52 Å, 3 Na at 2.33–2.62 Å, 1 Ca at 2.44 Å
O ×1 at 0.1150 0.5432 0.2861; neighbours 1 P at 1.55 Å, 1 Hf at 2.15 Å, 1 Na at 2.49 Å
O ×1 at 0.9930 0.8653 0.2612; neighbours 1 P at 1.50 Å, 1 Ca at 2.22 Å, 1 Na at 2.39 Å
O ×1 at 0.9021 0.4520 0.6712; neighbours 1 P at 1.53 Å, 1 Hf at 2.10 Å, 1 Na at 2.48 Å
O ×1 at 0.9805 0.1189 0.7721; neighbours 1 P at 1.55 Å, 1 Hf at 2.04 Å, 1 Na at 2.91 Å
O ×1 at 0.6085 0.7375 0.7624; neighbours 1 P at 1.54 Å, 1 Hf at 2.15 Å, 2 Na at 2.39–2.47 Å
O ×1 at 0.0677 0.7589 0.7264; neighbours 1 Si at 1.63 Å, 1 Hf at 2.03 Å, 2 Na at 2.38–2.56 Å
O ×1 at 0.4287 0.2364 0.2419; neighbours 1 P at 1.54 Å, 1 Hf at 2.17 Å, 2 Na at 2.38–2.53 Å
O ×1 at 0.9130 0.2666 0.2869; neighbours 1 Si at 1.58 Å, 2 Na at 2.27–2.34 Å, 1 Ca at 2.31 Å
O ×1 at 0.4738 0.6185 0.1088; neighbours 1 P at 1.55 Å, 1 Hf at 2.03 Å
O ×1 at 0.2444 0.9309 0.3776; neighbours 1 Si at 1.59 Å, 1 Ca at 2.26 Å, 2 Na at 2.36–2.43 Å
O ×1 at 0.5395 0.4040 0.9151; neighbours 1 P at 1.53 Å, 1 Hf at 2.00 Å
O ×1 at 0.7852 0.0454 0.6258; neighbours 1 Si at 1.65 Å, 1 Hf at 2.01 Å, 1 Na at 2.43 Å
O ×1 at 0.4033 0.9501 0.9327; neighbours 1 P at 1.50 Å, 1 Ca at 2.33 Å, 1 Na at 2.39 Å
O ×1 at 0.2832 0.5830 0.4994; neighbours 1 Si at 1.66 Å, 1 Hf at 2.00 Å, 2 Na at 2.73–2.84 Å
O ×1 at 0.6195 0.0715 0.0180; neighbours 1 P at 1.54 Å, 1 Hf at 2.12 Å, 1 Na at 2.33 Å
O ×1 at 0.6690 0.3824 0.5641; neighbours 1 Si at 1.63 Å, 1 Hf at 1.94 Å, 1 Na at 2.71 Å
O ×1 at 0.7754 0.7053 0.3972; neighbours 1 P at 1.56 Å, 1 Hf at 2.12 Å, 3 Na at 2.37–2.98 Å
O ×1 at 0.9437 0.7658 0.0717; neighbours 1 P at 1.53 Å, 1 Hf at 2.12 Å, 2 Na at 2.56–2.84 Å
O ×1 at 0.2217 0.2581 0.5745; neighbours 1 P at 1.55 Å, 1 Hf at 2.17 Å, 3 Na at 2.38–2.62 Å
O ×1 at 0.0681 0.2630 0.8901; neighbours 1 P at 1.50 Å, 1 Ca at 2.29 Å, 2 Na at 2.45–2.48 Å
Volume 524.0 Å³ per formula unit, formation energy -2770 kcal/mol

### Na10Ca2Hf6Si7S5O48
Space group P1 (No. 1), 234 atoms in the conventional cell
Cell: a = 9.021 Å, b = 15.632 Å, c = 22.453 Å, α = 89.72 °, β = 89.82 °, γ = 89.78 °
Na: neighbours 5 to 8 O at 2.24–3.05 Å
Ca: neighbours 6 O at 2.13–2.45 Å
Hf: neighbours 6 to 7 O at 1.92–2.39 Å
Si: neighbours 4 O at 1.58–1.68 Å
S: neighbours 4 O at 1.43–1.50 Å
O: neighbours 0 to 1 S at 1.43–1.50 Å, 0 to 1 Hf at 1.92–2.39 Å, 0 to 3 Na at 2.24–3.05 Å, 0 to 1 Si at 1.58–1.68 Å, 0 to 1 Ca at 2.13–2.45 Å
Volume 1055.4 Å³ per formula unit, formation energy -5001 kcal/mol

### Na2CaHf3Si2S4O24
Space group P1 (No. 1), 108 atoms in the conventional cell
Cell: a = 8.871 Å, b = 8.876 Å, c = 23.000 Å, α = 89.95 °, β = 89.93 °, γ = 60.05 °
Na: neighbours 4 to 6 O at 2.20–2.79 Å
Ca: neighbours 6 O at 2.14–2.43 Å
Hf: neighbours 6 O at 1.87–2.28 Å
Si: neighbours 4 O at 1.57–1.66 Å
S: neighbours 4 O at 1.43–1.51 Å
O: neighbours 0 to 1 S at 1.43–1.51 Å, 0 to 1 Hf at 1.87–2.28 Å, 0 to 1 Si at 1.57–1.66 Å, 0 to 2 Na at 2.20–2.79 Å, 0 to 1 Ca at 2.14–2.43 Å
Volume 523.1 Å³ per formula unit, formation energy -2151 kcal/mol

### Na4CaHf3Si3S3O24
Space group P1 (No. 1), 114 atoms in the conventional cell
Cell: a = 8.950 Å, b = 8.969 Å, c = 22.955 Å, α = 89.79 °, β = 89.14 °, γ = 60.34 °
Na: neighbours 5 to 8 O at 2.23–3.04 Å
Ca: neighbours 6 O at 2.20–2.54 Å
Hf: neighbours 6 O at 1.89–2.38 Å
Si: neighbours 4 O at 1.56–1.67 Å
S: neighbours 4 O at 1.43–1.50 Å
O: neighbours 0 to 1 Si at 1.56–1.67 Å, 0 to 1 Ca at 2.20–2.54 Å, 0 to 4 Na at 2.23–3.04 Å, 0 to 1 S at 1.43–1.50 Å, 0 to 1 Hf at 1.89–2.38 Å
Volume 533.7 Å³ per formula unit, formation energy -2375 kcal/mol

### Na8Ca3HfSi3S3O24
Space group P1 (No. 1), 126 atoms in the conventional cell
Cell: a = 9.129 Å, b = 9.228 Å, c = 21.848 Å, α = 90.39 °, β = 90.50 °, γ = 119.15 °
Na: neighbours 5 to 9 O at 2.18–3.05 Å
Ca: neighbours 6 to 8 O at 2.16–3.07 Å
Hf: neighbours 6 O at 1.93–2.26 Å
Si: neighbours 4 O at 1.59–1.69 Å
S: neighbours 4 O at 1.44–1.50 Å
O: neighbours 0 to 1 S at 1.44–1.50 Å, 0 to 2 Ca at 2.16–3.07 Å, 1 to 4 Na at 2.18–3.05 Å, 0 to 1 Si at 1.59–1.69 Å, 0 to 1 Hf at 1.93–2.26 Å
Volume 535.8 Å³ per formula unit, formation energy -2520 kcal/mol